Crystal structures (computed, from a machine-learned potential, ±3 kJ/mol per atom)

Cs2Ag2TiS4
Space group P4_2/mcm (No. 132), 18 atoms in the conventional cell
Cell: a = 5.995 Å, c = 13.465 Å
Cs ×4 at 0.2715 0.2715 0.0000; neighbours 8 S at 3.54–3.68 Å
Ti ×2 at 0.0000 0.0000 0.7500; neighbours 4 S at 2.29 Å
Ag ×4 at 0.5000 0.0000 0.7500; neighbours 4 S at 2.55 Å
S ×8 at 0.2149 0.2149 0.6471; neighbours 1 Ti at 2.29 Å, 2 Ag at 2.55 Å, 4 Cs at 3.54–3.68 Å
Volume 242.0 Å³ per formula unit, formation energy -1007 kJ/mol
Same arrangement of atoms: Rb2Ag2TiS4

Cs2AgVS4
Space group Fddd (No. 70), 64 atoms in the conventional cell, origin choice 2
Cell: a = 5.802 Å, b = 13.833 Å, c = 23.844 Å
Cs ×16 at 0.3750 0.3750 0.5551; neighbours 8 S at 3.43–3.85 Å
V ×8 at 0.1250 0.1250 0.6250; neighbours 4 S at 2.18 Å
Ag ×8 at 0.8750 0.8750 0.8750; neighbours 4 S at 2.50 Å
S ×32 at 0.3296 0.0313 0.5712; neighbours 1 V at 2.18 Å, 1 Ag at 2.50 Å, 4 Cs at 3.43–3.85 Å
Volume 239.2 Å³ per formula unit, formation energy -844 kJ/mol

CsAgSe4
Space group P2_12_12_1 (No. 19), 24 atoms in the conventional cell
Cell: a = 5.786 Å, b = 8.991 Å, c = 13.631 Å
Cs ×4 at 0.8449 0.5548 0.1658; neighbours 12 Se at 3.57–4.50 Å
Ag ×4 at 0.0451 0.1319 0.0593; neighbours 5 Se at 2.60–3.24 Å
Se ×4 at 0.3749 0.3098 0.1141; neighbours 1 Se at 2.36 Å, 2 Ag at 2.60 Å, 3 Cs at 3.57–3.98 Å
Se ×4 at 0.6394 0.1341 0.1774; neighbours 2 Se at 2.36 Å, 1 Ag at 2.85 Å, 3 Cs at 3.60–3.97 Å
Se ×4 at 0.3003 0.1363 0.5969; neighbours 1 Se at 2.35 Å, 1 Ag at 2.62 Å, 3 Cs at 3.58–3.75 Å
Se ×4 at 0.9078 0.0789 0.5763; neighbours 2 Se at 2.35–2.37 Å, 1 Ag at 3.24 Å, 3 Cs at 3.60–4.50 Å
Volume 177.3 Å³ per formula unit, formation energy -285 kJ/mol